# Zn3BPO7 polymorphs (computed, ±8 kJ/mol)

A) Cm, 130.3 Å³ per formula unit, energy above the lowest 0.0 kJ/mol
   Zn: 4 to 5 O at 1.98–2.12 Å
   B: 3 O at 1.37 Å
   P: 4 O at 1.52–1.54 Å
   O: 0 to 1 B at 1.37 Å, 2 Zn at 1.98–2.12 Å, 0 to 1 P at 1.52–1.54 Å
B) P-6, 132.7 Å³ per formula unit, energy above the lowest 2.3 kJ/mol
   Zn: 4 to 5 O at 1.91–2.32 Å
   B: 3 O at 1.37 Å
   P: 4 O at 1.52–1.54 Å
   O: 0 to 1 P at 1.52–1.54 Å, 2 Zn at 1.91–2.32 Å, 0 to 1 B at 1.37 Å

# Relaxed crystal structures (±1.2 kcal/mol per atom)

Ba5Zn2B4O12F2
Space group C2/c (No. 15), 100 atoms in the conventional cell
Cell: a = 25.669 Å, b = 7.245 Å, c = 7.940 Å, β = 105.39 °
Ba ×8; neighbours 10 O at 2.72–3.50 Å, 1 F at 2.73 Å
Ba ×8; neighbours 2 F at 2.58–2.61 Å, 7 O at 2.65–3.15 Å
Ba ×4; neighbours 2 F at 2.62 Å, 8 O at 2.84–3.08 Å
Zn ×8; neighbours 4 O at 1.91–1.98 Å
B ×8; neighbours 3 O at 1.37 Å
B ×8; neighbours 3 O at 1.37 Å
O ×8; neighbours 1 B at 1.38 Å, 5 Ba at 2.65–3.15 Å
O ×8; neighbours 1 B at 1.38 Å, 1 Zn at 1.91 Å, 2 Ba at 2.73–2.87 Å
O ×8; neighbours 1 B at 1.38 Å, 1 Zn at 1.98 Å, 3 Ba at 2.78–3.11 Å
O ×8; neighbours 1 B at 1.37 Å, 1 Zn at 1.93 Å, 2 Ba at 2.72–2.79 Å
O ×8; neighbours 1 B at 1.37 Å, 5 Ba at 2.83–3.08 Å
O ×8; neighbours 1 B at 1.39 Å, 1 Zn at 1.94 Å, 4 Ba at 2.74–3.50 Å
F ×8; neighbours 4 Ba at 2.58–2.73 Å
Volume 355.9 Å³ per formula unit, formation energy -1752 kcal/mol

---

CdN2O10
Space group P1 (No. 1), 26 atoms in the conventional cell
Cell: a = 7.261 Å, b = 7.448 Å, c = 8.243 Å, α = 104.83 °, β = 102.60 °, γ = 111.40 °
Cd ×1; neighbours 6 O at 2.24–2.43 Å
Cd ×1; neighbours 6 O at 2.24–2.58 Å
N ×1; neighbours 3 O at 1.25 Å
N ×1; neighbours 3 O at 1.24 Å
N ×1; neighbours 3 O at 1.24–1.27 Å
N ×1; neighbours 3 O at 1.24–1.26 Å
O ×1; neighbours 1 N at 1.25 Å, 1 Cd at 2.24 Å
O ×1; neighbours 1 N at 1.25 Å, 1 Cd at 2.24 Å
O ×1; neighbours 1 N at 1.25 Å, 1 Cd at 2.25 Å
O ×1; neighbours 1 N at 1.25 Å, 1 Cd at 2.24 Å
O ×1; neighbours 1 N at 1.25 Å, 1 Cd at 2.58 Å
O ×1; neighbours 1 N at 1.26 Å, 1 Cd at 2.45 Å
O ×1; neighbours 1 N at 1.27 Å, 1 Cd at 2.39 Å
O ×1; neighbours 1 N at 1.26 Å, 1 Cd at 2.43 Å
O ×1; neighbours 1 N at 1.25 Å, 1 Cd at 2.27 Å
O ×1; neighbours 1 N at 1.24 Å, 1 Cd at 2.33 Å
O ×1; neighbours 1 N at 1.24 Å, 1 Cd at 2.37 Å
O ×1; neighbours 1 N at 1.24 Å, 1 Cd at 2.32 Å
O ×1; neighbours 1 O at 1.21 Å
O ×1; neighbours 1 O at 1.21 Å
O ×1; neighbours 1 O at 1.21 Å
O ×1; neighbours 1 O at 1.20 Å
O ×1; neighbours 1 O at 1.21 Å
O ×1; neighbours 1 O at 1.21 Å
O ×1; neighbours 1 O at 1.20 Å
O ×1; neighbours 1 O at 1.21 Å
Volume 188.2 Å³ per formula unit, formation energy -110 kcal/mol

---

Ba4TiNb9O18
Space group Amm2 (No. 38), 64 atoms in the conventional cell
Cell: a = 24.266 Å, b = 5.868 Å, c = 5.876 Å
Ba ×4; neighbours 12 O at 2.83–2.94 Å
Ba ×4; neighbours 12 O at 2.81–3.04 Å
Ti ×2; neighbours 6 O at 1.86–2.30 Å
Nb ×8; neighbours 4 O at 2.08–2.11 Å, 4 Nb at 2.87–2.90 Å
Nb ×2; neighbours 6 O at 1.95–2.08 Å
Nb ×4; neighbours 5 O at 2.08–2.15 Å, 4 Nb at 2.87 Å
Nb ×4; neighbours 5 O at 2.08–2.10 Å, 4 Nb at 2.89 Å
O ×8; neighbours 3 Nb at 2.08–2.11 Å, 2 Ba at 2.83 Å
O ×8; neighbours 3 Nb at 2.08–2.10 Å, 2 Ba at 2.87–2.92 Å
O ×4; neighbours 2 Ti at 1.86–2.30 Å, 4 Ba at 2.81–2.87 Å
O ×4; neighbours 2 Nb at 2.08 Å, 4 Ba at 2.92 Å
O ×4; neighbours 2 Nb at 1.95–2.15 Å, 4 Ba at 2.94 Å
O ×4; neighbours 1 Ti at 1.93 Å, 1 Nb at 2.10 Å, 4 Ba at 2.84–3.04 Å
O ×4; neighbours 4 Nb at 2.08 Å
Volume 418.4 Å³ per formula unit, formation energy -2113 kcal/mol

---

Be2B
Space group Fm-3m (No. 225), 12 atoms in the conventional cell
Cell: a = 4.565 Å
Be ×8; neighbours 4 B at 1.98 Å, 6 Be at 2.28 Å
B ×4; neighbours 8 Be at 1.98 Å
Volume 23.8 Å³ per formula unit, formation energy 3 kcal/mol
Same arrangement of atoms: Ag2Te, Mg2Ni, Na2Te, Ca2Sn

---

NdF3
Space group P-3 (No. 147), 24 atoms in the conventional cell
Cell: a = 6.978 Å, c = 7.145 Å
Nd ×6; neighbours 11 F at 2.34–3.01 Å
F ×6; neighbours 4 Nd at 2.39–3.01 Å
F ×6; neighbours 4 Nd at 2.39–2.92 Å
F ×2; neighbours 3 Nd at 2.34 Å
F ×2; neighbours 3 Nd at 2.39 Å
F ×2; neighbours 3 Nd at 2.34 Å
Volume 50.2 Å³ per formula unit, formation energy -406 kcal/mol
Same arrangement of atoms: CeF3, PrF3, LaF3

---

Li9Co5Mn2O16
Space group P-1 (No. 2), 32 atoms in the conventional cell
Cell: a = 4.862 Å, b = 4.944 Å, c = 10.900 Å, α = 80.77 °, β = 85.65 °, γ = 80.31 °
Li ×2; neighbours 6 O at 2.02–2.16 Å
Li ×2; neighbours 6 O at 1.97–2.15 Å
Li ×2; neighbours 6 O at 1.98–2.10 Å
Li ×2; neighbours 6 O at 2.07–2.11 Å
Li ×1; neighbours 6 O at 2.02 Å
Mn ×2; neighbours 6 O at 1.89–1.93 Å, 1 Mn at 2.79 Å
Co ×2; neighbours 6 O at 1.90–1.92 Å
Co ×2; neighbours 6 O at 1.91–1.93 Å
Co ×1; neighbours 6 O at 1.91 Å
O ×2; neighbours 2 Mn at 1.89 Å, 4 Li at 2.02–2.16 Å
O ×2; neighbours 1 Mn at 1.89 Å, 1 Co at 1.91 Å, 4 Li at 1.97–2.04 Å
O ×2; neighbours 2 Co at 1.91 Å, 1 Mn at 1.93 Å, 3 Li at 2.09–2.15 Å
O ×2; neighbours 2 Co at 1.91 Å, 1 Mn at 1.93 Å, 3 Li at 2.09 Å
O ×2; neighbours 1 Mn at 1.89 Å, 1 Co at 1.90 Å, 4 Li at 1.98–2.07 Å
O ×2; neighbours 3 Co at 1.91 Å, 3 Li at 2.08–2.11 Å
O ×2; neighbours 3 Co at 1.91 Å, 3 Li at 2.07–2.09 Å
O ×2; neighbours 3 Co at 1.91–1.92 Å, 3 Li at 2.07–2.11 Å
Volume 254.6 Å³ per formula unit, formation energy -1420 kcal/mol